Crystal structures (computed, from a machine-learned potential, ±0.05 eV per atom)

ZnCuAs2O7
Space group P2_1/c (No. 14), 44 atoms in the conventional cell
Cell: a = 7.097 Å, b = 8.400 Å, c = 9.523 Å, β = 112.75 °
Zn ×4 at 0.7354 0.0649 0.1092; neighbours 6 O at 2.02–2.28 Å
Cu ×4 at 0.2071 0.9368 0.3374; neighbours 5 O at 1.93–2.31 Å
As ×4 at 0.5453 0.7637 0.2328; neighbours 4 O at 1.64–1.73 Å
As ×4 at 0.9633 0.7261 0.0319; neighbours 4 O at 1.65–1.72 Å
O ×4 at 0.1335 0.7356 0.9498; neighbours 1 As at 1.68 Å, 1 Cu at 1.99 Å, 1 Zn at 2.10 Å
O ×4 at 0.6005 0.5882 0.1834; neighbours 1 As at 1.64 Å, 1 Cu at 1.93 Å
O ×4 at 0.5159 0.9053 0.1040; neighbours 1 As at 1.66 Å, 2 Zn at 2.04–2.14 Å
O ×4 at 0.7353 0.8382 0.3954; neighbours 2 As at 1.72 Å
O ×4 at 0.0049 0.9235 0.6560; neighbours 1 As at 1.67 Å, 1 Cu at 1.93 Å, 1 Zn at 2.28 Å
O ×4 at 0.3459 0.7446 0.7861; neighbours 1 As at 1.68 Å, 1 Cu at 1.98 Å, 1 Zn at 2.08 Å
O ×4 at 0.9407 0.5996 0.6043; neighbours 1 As at 1.65 Å, 1 Zn at 2.02 Å, 1 Cu at 2.31 Å
Volume 130.9 Å³ per formula unit, formation energy -16.06 eV per formula unit

MgPb3Nb2O9
Space group Cm (No. 8), 30 atoms in the conventional cell
Cell: a = 5.663 Å, b = 17.021 Å, c = 4.127 Å, β = 90.41 °
Mg ×2 at 0.0140 0.5000 0.4727; neighbours 6 O at 2.01–2.17 Å
Nb ×4 at 0.4976 0.3306 0.4557; neighbours 6 O at 1.84–2.29 Å
Pb ×4 at 0.5065 0.1444 0.9259; neighbours 8 O at 2.34–2.92 Å
Pb ×2 at 0.5634 0.5000 0.9186; neighbours 9 O at 2.33–3.06 Å
O ×4 at 0.7454 0.0937 0.5143; neighbours 1 Nb at 1.94 Å, 1 Mg at 2.07 Å, 3 Pb at 2.34–2.92 Å
O ×4 at 0.7339 0.4145 0.5302; neighbours 1 Nb at 1.98 Å, 1 Mg at 2.17 Å, 3 Pb at 2.37–3.06 Å
O ×4 at 0.2706 0.2449 0.5273; neighbours 2 Nb at 1.97–2.03 Å, 2 Pb at 2.72–2.92 Å
O ×4 at 0.0023 0.1687 0.0102; neighbours 2 Nb at 1.84–2.29 Å, 3 Pb at 2.86–2.92 Å
O ×2 at 0.9717 0.5000 0.9882; neighbours 2 Mg at 2.01–2.14 Å, 3 Pb at 2.33–2.48 Å
Volume 198.9 Å³ per formula unit, formation energy -33.74 eV per formula unit

Ba2EuNbO6
Space group Pn-3 (No. 201), 40 atoms in the conventional cell, origin choice 2
Cell: a = 8.485 Å
Ba ×2 at 0.2500 0.2500 0.2500; neighbours 12 O at 3.00 Å
Ba ×6 at 0.7500 0.7500 0.2500; neighbours 12 O at 2.82–3.19 Å
Eu ×4 at 0.5000 0.5000 0.5000; neighbours 6 O at 2.27 Å
Nb ×4 at 0.0000 0.0000 0.0000; neighbours 6 O at 1.99 Å
O ×24 at 0.9853 0.0158 0.2334; neighbours 1 Nb at 1.99 Å, 1 Eu at 2.27 Å, 4 Ba at 2.82–3.19 Å
Volume 152.7 Å³ per formula unit, formation energy -32.92 eV per formula unit
Same arrangement of atoms: Sr2PrGeO6, Ba2GdBiO6, Ba2CaWO6, Ba2CeNbO6

LiCoPO4
Space group P2_12_12_1 (No. 19), 28 atoms in the conventional cell
Cell: a = 4.901 Å, b = 7.050 Å, c = 9.488 Å
Li ×4 at 0.8474 0.7313 0.3910; neighbours 4 O at 1.95–2.03 Å
Co ×4 at 0.4468 0.4189 0.4751; neighbours 5 O at 1.96–2.33 Å
P ×4 at 0.6248 0.5021 0.1522; neighbours 4 O at 1.53–1.56 Å
O ×4 at 0.6570 0.5099 0.3122; neighbours 1 P at 1.53 Å, 1 Co at 1.96 Å, 1 Li at 1.97 Å
O ×4 at 0.3250 0.4823 0.1113; neighbours 1 P at 1.53 Å, 1 Li at 1.96 Å, 1 Co at 1.98 Å
O ×4 at 0.7055 0.6547 0.5835; neighbours 1 P at 1.53 Å, 2 Li at 1.95–2.03 Å, 1 Co at 2.33 Å
O ×4 at 0.7485 0.6909 0.0937; neighbours 1 P at 1.56 Å, 2 Co at 1.98–2.02 Å
Volume 82.0 Å³ per formula unit, formation energy -16.00 eV per formula unit

Rb2NaYI6
Space group Fm-3m (No. 225), 40 atoms in the conventional cell
Cell: a = 12.024 Å
Rb ×8 at 0.2500 0.7500 0.7500; neighbours 12 I at 4.25 Å
Na ×4 at 0.5000 0.5000 0.0000; neighbours 6 I at 3.04 Å
Y ×4 at 0.0000 0.5000 0.0000; neighbours 6 I at 2.97 Å
I ×24 at 0.2472 0.5000 0.0000; neighbours 1 Y at 2.97 Å, 1 Na at 3.04 Å, 4 Rb at 4.25 Å
Volume 434.6 Å³ per formula unit, formation energy -16.15 eV per formula unit
Same arrangement of atoms: Sr2AlSbO6, Cs2NaTlBr6, K2LiCuF6, Ba2CePrO6

Tl2Cl3
Space group R3m (No. 160), 15 atoms in the conventional cell
Cell: a = 4.369 Å, c = 26.439 Å
Tl ×3 at 0.6667 0.3333 0.9267; neighbours 6 Cl at 2.76–2.94 Å
Tl ×3 at 0.6667 0.3333 0.7398; neighbours 6 Cl at 2.92–3.46 Å
Cl ×3 at 0.0000 0.0000 0.9837; neighbours 6 Tl at 2.94–3.46 Å
Cl ×3 at 0.3333 0.6667 0.8845; neighbours 3 Tl at 2.76 Å
Cl ×3 at 0.0000 0.0000 0.7955; neighbours 3 Tl at 2.92 Å
Volume 145.7 Å³ per formula unit, formation energy -3.69 eV per formula unit

LiV2H2P4O16
Space group P1 (No. 1), 75 atoms in the conventional cell
Cell: a = 7.599 Å, b = 7.796 Å, c = 13.343 Å, α = 90.03 °, β = 98.12 °, γ = 90.18 °
Li: neighbours 5 O at 1.89–2.14 Å
V: neighbours 6 O at 1.71–2.04 Å
P: neighbours 4 O at 1.47–1.64 Å
H: neighbours 1 O at 1.01–1.06 Å
O: neighbours 1 P at 1.47–1.64 Å, 0 to 1 Li at 1.89–2.14 Å, 0 to 1 V at 1.71–2.04 Å, 0 to 1 H at 1.01–1.06 Å
Volume 260.8 Å³ per formula unit, formation energy -56.16 eV per formula unit

Na2SrP4O12
Space group P4/nbm (No. 125), 38 atoms in the conventional cell, origin choice 2
Cell: a = 9.795 Å, c = 4.965 Å
Na ×4 at 0.5000 0.5000 0.5000; neighbours 6 O at 2.31–2.67 Å
Sr ×2 at 0.7500 0.7500 0.5000; neighbours 8 O at 2.56 Å
P ×8 at 0.7500 0.0374 0.0000; neighbours 4 O at 1.48–1.61 Å
O ×8 at 0.8597 0.1403 0.1314; neighbours 2 P at 1.61 Å, 1 Na at 2.67 Å
O ×16 at 0.5371 0.6877 0.2282; neighbours 1 P at 1.48 Å, 1 Na at 2.31 Å, 1 Sr at 2.56 Å
Volume 238.2 Å³ per formula unit, formation energy -51.37 eV per formula unit
Same arrangement of atoms: Na2CaP4O12, Li2MnP4O12, Li2FeP4O12